# Crystal structures (calculated, ±0.03 eV/atom)

### PtO2
Space group Pnnm (No. 58), 6 atoms in the conventional cell
Cell: a = 4.473 Å, b = 4.513 Å, c = 3.123 Å
Pt ×2 at 0.0000 0.5000 0.5000
O ×4 at 0.7371 0.1448 0.5000
Volume 31.5 Å³ per formula unit, formation energy -0.572 eV/atom

### PtO2
Space group P6_3mc (No. 186), 6 atoms in the conventional cell
Cell: a = 3.097 Å, c = 8.394 Å
Pt ×2 at 0.6667 0.3333 0.4999
O ×2 at 0.0000 0.0000 0.1126
O ×2 at 0.3333 0.6667 0.3874
Volume 34.9 Å³ per formula unit, formation energy -0.514 eV/atom

### PtO2
Space group P-3m1 (No. 164), 3 atoms in the conventional cell
Cell: a = 3.098 Å, c = 4.123 Å
Pt ×1 at 0.0000 0.0000 0.5000
O ×2 at 0.6667 0.3333 0.2712
Volume 34.3 Å³ per formula unit, formation energy -0.516 eV/atom

### Pt2O
Space group Pn-3m (No. 224), 6 atoms in the conventional cell, origin choice 2
Cell: a = 4.458 Å
Pt ×4 at 0.0000 0.0000 0.0000
O ×2 at 0.7500 0.7500 0.7500
Volume 44.3 Å³ per formula unit, formation energy 0.187 eV/atom

### Pt3O4
Space group Im-3m (No. 229), 14 atoms in the conventional cell
Cell: a = 5.410 Å
Pt ×6 at 0.0000 0.5000 0.0000
O ×8 at 0.2500 0.7500 0.2500
Volume 79.2 Å³ per formula unit, formation energy 0.704 eV/atom

### PtO6
Space group R-3m (No. 166), 21 atoms in the conventional cell
Cell: a = 7.404 Å, c = 5.193 Å
Pt ×3 at 0.3333 0.6667 0.6667
O ×18 at 0.5773 0.7887 0.9027
Volume 82.2 Å³ per formula unit, formation energy 0.132 eV/atom